Crystal structure (computed, from a machine-learned potential, ±1.2 kcal/mol per atom)

### Mg7Si4
Space group P1 (No. 1), 22 atoms in the conventional cell
Cell: a = 5.109 Å, b = 5.832 Å, c = 15.290 Å, α = 95.75 °, β = 94.31 °, γ = 104.44 °
Mg ×1 at 0.3866 0.1925 0.0719; neighbours 3 Si at 2.75–2.87 Å, 9 Mg at 3.08–3.50 Å
Mg ×1 at 0.3978 0.0288 0.3871; neighbours 5 Si at 2.81–3.15 Å, 7 Mg at 2.87–3.19 Å
Mg ×1 at 0.9645 0.1956 0.5009; neighbours 9 Mg at 2.89–3.45 Å, 1 Si at 2.90 Å
Mg ×1 at 0.7113 0.3908 0.2664; neighbours 6 Si at 2.70–3.06 Å, 5 Mg at 2.92–3.48 Å
Mg ×1 at 0.2880 0.7490 0.2110; neighbours 4 Si at 2.71–3.14 Å, 7 Mg at 2.94–3.48 Å
Mg ×1 at 0.8933 0.8321 0.6670; neighbours 4 Si at 2.65–2.95 Å, 8 Mg at 2.95–3.51 Å
Mg ×1 at 0.8303 0.3544 0.7674; neighbours 5 Si at 2.84–2.98 Å, 5 Mg at 3.27–3.47 Å
Mg ×1 at 0.8602 0.6856 0.4376; neighbours 3 Si at 2.71–2.88 Å, 7 Mg at 2.88–3.51 Å
Mg ×1 at 0.8303 0.1169 0.9552; neighbours 3 Si at 2.57–2.76 Å, 7 Mg at 3.05–3.31 Å
Mg ×1 at 0.7806 0.7895 0.1050; neighbours 4 Si at 2.84–3.12 Å, 7 Mg at 3.03–3.50 Å
Mg ×1 at 0.2139 0.6568 0.9858; neighbours 3 Si at 2.74–2.95 Å, 7 Mg at 3.15–3.41 Å
Mg ×1 at 0.2829 0.0474 0.8442; neighbours 5 Si at 2.70–3.09 Å, 7 Mg at 3.05–3.47 Å
Mg ×1 at 0.3896 0.8912 0.5620; neighbours 2 Si at 2.67–2.84 Å, 8 Mg at 2.87–3.29 Å
Mg ×1 at 0.5348 0.4120 0.5560; neighbours 3 Si at 2.66–2.94 Å, 7 Mg at 2.88–3.15 Å
Si ×1 at 0.6718 0.7885 0.8232; neighbours 2 Si at 2.40 Å, 5 Mg at 2.57–3.09 Å
Si ×1 at 0.1577 0.2015 0.2376; neighbours 3 Si at 2.43–2.63 Å, 6 Mg at 2.75–3.12 Å
Si ×1 at 0.8035 0.9062 0.2919; neighbours 1 Si at 2.43 Å, 8 Mg at 2.71–3.15 Å
Si ×1 at 0.2822 0.2355 0.6900; neighbours 1 Si at 2.35 Å, 6 Mg at 2.65–2.87 Å
Si ×1 at 0.6614 0.5231 0.9340; neighbours 1 Si at 2.40 Å, 6 Mg at 2.74–3.08 Å
Si ×1 at 0.9481 0.3579 0.1151; neighbours 1 Si at 2.45 Å, 7 Mg at 2.64–2.95 Å
Si ×1 at 0.2879 0.4922 0.3859; neighbours 1 Si at 2.63 Å, 7 Mg at 2.83–3.06 Å
Si ×1 at 0.3232 0.6488 0.7011; neighbours 2 Si at 2.35–2.41 Å, 6 Mg at 2.67–3.09 Å
Volume 218.3 Å³ per formula unit, formation energy 16 kcal/mol

* * *

Crystal structures (±0.05 eV per atom)

### Mg2Si3
Space group C2/m (No. 12), 40 atoms in the conventional cell
Cell: a = 11.604 Å, b = 3.850 Å, c = 16.442 Å, β = 97.35 °
Mg ×4 at 0.6451 0.0000 0.7522
Mg ×4 at 0.8194 0.0000 0.9462
Mg ×4 at 0.5678 0.5000 0.2401
Mg ×4 at 0.8108 0.5000 0.4367
Si ×4 at 0.9984 0.5000 0.9198
Si ×4 at 0.8797 0.0000 0.1114
Si ×4 at 0.7320 0.0000 0.3212
Si ×4 at 0.5712 0.5000 0.4549
Si ×4 at 0.5417 0.0000 0.3658
Si ×4 at 0.8029 0.5000 0.8270
Volume 91.1 Å³ per formula unit, formation energy 0.60 eV per formula unit

---

### MgSi
Space group P-1 (No. 2), 12 atoms in the conventional cell
Cell: a = 5.561 Å, b = 5.679 Å, c = 7.918 Å, α = 77.50 °, β = 79.64 °, γ = 66.63 °
Mg ×2 at 0.0877 0.7594 0.8564
Mg ×2 at 0.7656 0.7723 0.5465
Mg ×2 at 0.5795 0.8422 0.1919
Si ×2 at 0.6248 0.6250 0.9051
Si ×2 at 0.0998 0.7234 0.2473
Si ×2 at 0.3091 0.6994 0.5030
Volume 37.1 Å³ per formula unit, formation energy 0.01 eV per formula unit

---

### MgSi2
Space group P2_1/m (No. 11), 12 atoms in the conventional cell
Cell: a = 6.859 Å, b = 3.634 Å, c = 9.222 Å, β = 104.62 °
Mg ×2 at 0.5591 0.2500 0.8566
Mg ×2 at 0.2947 0.2500 0.3891
Si ×2 at 0.0403 0.7500 0.1835
Si ×2 at 0.1934 0.7500 0.8721
Si ×2 at 0.0764 0.2500 0.5918
Si ×2 at 0.6631 0.2500 0.3512
Volume 55.6 Å³ per formula unit, formation energy 0.62 eV per formula unit

---

### Mg4Si3
Space group P1 (No. 1), 28 atoms in the conventional cell
Cell: a = 6.748 Å, b = 7.344 Å, c = 11.536 Å, α = 92.44 °, β = 95.91 °, γ = 107.44 °
Mg ×1 at 0.6352 0.8732 0.9425
Mg ×1 at 0.6773 0.4690 0.8799
Mg ×1 at 0.1425 0.8754 0.4625
Mg ×1 at 0.1191 0.5799 0.2578
Mg ×1 at 0.1555 0.8672 0.8663
Mg ×1 at 0.0256 0.2372 0.8950
Mg ×1 at 0.5517 0.8465 0.3984
Mg ×1 at 0.3439 0.2708 0.3544
Mg ×1 at 0.4122 0.8095 0.6684
Mg ×1 at 0.3070 0.2362 0.6866
Mg ×1 at 0.9140 0.9335 0.2239
Mg ×1 at 0.7597 0.2520 0.3147
Mg ×1 at 0.9722 0.4815 0.6635
Mg ×1 at 0.8753 0.9232 0.6570
Mg ×1 at 0.6139 0.5087 0.1407
Mg ×1 at 0.3803 0.9486 0.1576
Si ×1 at 0.6327 0.1778 0.5417
Si ×1 at 0.2555 0.5309 0.4949
Si ×1 at 0.4160 0.1874 0.9883
Si ×1 at 0.9577 0.7115 0.0440
Si ×1 at 0.3132 0.5593 0.8312
Si ×1 at 0.6640 0.1530 0.7523
Si ×1 at 0.7798 0.6175 0.3622
Si ×1 at 0.1934 0.2787 0.1247
Si ×1 at 0.6319 0.5537 0.5448
Si ×1 at 0.0095 0.1915 0.4895
Si ×1 at 0.2554 0.5931 0.0328
Si ×1 at 0.7867 0.1900 0.0889
Volume 135.2 Å³ per formula unit, formation energy 0.53 eV per formula unit